## MgQ2S4 in Pca2_1 (No. 29): Q = La, Ce, Pr, Nd, Pm, Sm, Eu, Gd, Tb, Dy, Ho, Er, Tm and Lu (calculated, machine-learned potential, ±0.03 eV per atom)

compound  a (Å)   b (Å)  c (Å)   formation energy (eV per formula unit)
MgLa2S4   13.166  7.910  12.973  -15.35
MgCe2S4   13.006  7.818  12.911  -15.29
MgPr2S4   12.930  7.766  12.850  -15.12
MgNd2S4   12.871  7.720  12.820  -15.15
MgPm2S4   12.820  7.684  12.795  -15.36
MgSm2S4   12.767  7.647  12.764  -15.10
MgEu2S4   12.732  7.622  12.737  -13.26
MgGd2S4   12.667  7.576  12.714  -15.14
MgTb2S4   12.609  7.536  12.678  -15.24
MgDy2S4   12.590  7.506  12.661  -15.35
MgHo2S4   12.552  7.474  12.637  -15.38
MgEr2S4   12.518  7.446  12.613  -15.43
MgTm2S4   12.473  7.420  12.591  -15.27
MgLu2S4   12.382  7.365  12.531  -15.16

---

## MgJ2S4 in Pca2_1 (No. 29): J = Sc, Y and La (±0.03 eV/atom)

MgSc2S4: a 12.041 Å; b 7.131 Å; c 12.262 Å; J–S distance 2.52 Å; formation energy from the elements -2.033 eV/atom. MgY2S4: a 12.564 Å; b 7.496 Å; c 12.653 Å; J–S distance 2.65 Å; formation energy from the elements -2.222 eV/atom. MgLa2S4: a 13.166 Å; b 7.910 Å; c 12.973 Å; J–S distance 2.79 Å; formation energy from the elements -2.192 eV/atom.

---

## MgM2S4 in Pnma (No. 62): M = La, Ce, Pr, Nd, Pm, Sm, Eu, Gd, Tb, Dy, Ho, Er, Tm and Lu (±0.03 eV per atom)

MgLa2S4: a 13.171 Å; b 4.009 Å; c 13.948 Å; energy of formation −14.67 eV per formula unit. MgCe2S4: a 13.045 Å; b 3.965 Å; c 13.771 Å; energy of formation −14.65 eV per formula unit. MgPr2S4: a 12.956 Å; b 3.943 Å; c 13.669 Å; energy of formation −14.49 eV per formula unit. MgNd2S4: a 12.884 Å; b 3.924 Å; c 13.599 Å; energy of formation −14.54 eV per formula unit. MgPm2S4: a 12.825 Å; b 3.907 Å; c 13.538 Å; energy of formation −14.77 eV per formula unit. MgSm2S4: a 12.779 Å; b 3.889 Å; c 13.463 Å; energy of formation −14.53 eV per formula unit. MgEu2S4: a 12.744 Å; b 3.874 Å; c 13.402 Å; energy of formation −12.74 eV per formula unit. MgGd2S4: a 12.658 Å; b 3.854 Å; c 13.352 Å; energy of formation −14.62 eV per formula unit. MgTb2S4: a 12.604 Å; b 3.835 Å; c 13.276 Å; energy of formation −14.74 eV per formula unit. MgDy2S4: a 12.576 Å; b 3.827 Å; c 13.226 Å; energy of formation −14.87 eV per formula unit. MgHo2S4: a 12.536 Å; b 3.812 Å; c 13.164 Å; energy of formation −14.92 eV per formula unit. MgEr2S4: a 12.492 Å; b 3.801 Å; c 13.129 Å; energy of formation −14.99 eV per formula unit. MgTm2S4: a 12.457 Å; b 3.784 Å; c 13.078 Å; energy of formation −14.87 eV per formula unit. MgLu2S4: a 12.358 Å; b 3.751 Å; c 12.956 Å; energy of formation −14.82 eV per formula unit.

---

## MgG2Se4 in Pca2_1 (No. 29): G = La, Ce, Pr, Nd, Pm, Sm, Eu, Tb, Dy, Ho, Er, Tm and Lu (±0.7 kcal/mol per atom)

compound,a (Å),b (Å),c (Å),volume per formula unit (Å³),G–Se distance (Å),formation energy from the elements (kcal/mol)
MgLa2Se4,13.672,8.206,13.573,190.4,2.90,−325
MgCe2Se4,13.536,8.121,13.516,185.7,2.87,−321
MgPr2Se4,13.451,8.068,13.455,182.5,2.85,−317
MgNd2Se4,13.400,8.023,13.419,180.3,2.84,−317
MgPm2Se4,13.354,7.989,13.400,178.7,2.83,−322
MgSm2Se4,13.308,7.954,13.367,176.9,2.81,−315
MgEu2Se4,13.277,7.932,13.343,175.6,2.81,−273
MgTb2Se4,13.162,7.845,13.283,171.4,2.78,−316
MgDy2Se4,13.148,7.826,13.255,170.5,2.77,−319
MgHo2Se4,13.118,7.794,13.226,169.0,2.75,−319
MgEr2Se4,13.080,7.769,13.203,167.7,2.75,−319
MgTm2Se4,13.042,7.741,13.181,166.3,2.74,−315
MgLu2Se4,12.950,7.684,13.132,163.3,2.73,−311

---

## MgJ2Se4 in I-42d (No. 122): J = Ce, Pr, Pm and Eu (±3 kJ/mol per atom)

MgCe2Se4: a 8.623 Å; c 9.195 Å; volume per formula unit 170.9 Å³; J–Se distance 2.90 Å; formation energy -1330 kJ/mol. MgPr2Se4: a 8.582 Å; c 9.123 Å; volume per formula unit 168.0 Å³; J–Se distance 2.88 Å; formation energy -1313 kJ/mol. MgPm2Se4: a 8.538 Å; c 9.031 Å; volume per formula unit 164.6 Å³; J–Se distance 2.86 Å; formation energy -1320 kJ/mol. MgEu2Se4: a 8.515 Å; c 8.984 Å; volume per formula unit 162.9 Å³; J–Se distance 2.84 Å; formation energy -1112 kJ/mol.

---

## MgT2Se4 in Pnma (No. 62): T = La, Ce, Pr, Nd, Sm, Eu, Dy, Ho, Er and Lu (±0.03 eV/atom)

compound: MgLa2Se4, MgCe2Se4, MgPr2Se4, MgNd2Se4, MgSm2Se4, MgEu2Se4, MgDy2Se4, MgHo2Se4, MgEr2Se4, MgLu2Se4
a (Å): 14.592, 14.476, 14.358, 14.301, 14.195, 14.155, 13.997, 13.950, 13.900, 13.757
b (Å): 8.660, 8.545, 8.479, 8.423, 8.334, 8.285, 8.178, 8.143, 8.113, 7.982
c (Å): 6.949, 6.919, 6.896, 6.874, 6.840, 6.838, 6.763, 6.740, 6.725, 6.700
volume per formula unit (Å³): 219.5, 214.0, 209.9, 207.0, 202.3, 200.5, 193.5, 191.4, 189.6, 184.0
T–Se distance (Å): 2.97, 2.94, 2.92, 2.90, 2.87, 2.86, 2.81, 2.80, 2.79, 2.75
energy of formation (eV/atom): -1.985, -1.960, -1.929, -1.933, -1.923, -1.664, -1.959, -1.962, -1.968, -1.923